# Crystal structures of EuPd2 (computed, machine-learned potential, ±7 meV/atom)

a) Fd-3m, 57.7 Å³ per formula unit, energy above the lowest 0 meV/atom
   Eu: 12 Pd at 3.20 Å, 4 Eu at 3.35 Å
   Pd: 6 Pd at 2.73 Å, 6 Eu at 3.20 Å
b) I4/mmm, 67.8 Å³ per formula unit, energy above the lowest 370 meV/atom
   Eu: 8 Pd at 3.02 Å, 4 Eu at 3.80 Å
   Pd: 4 Pd at 2.69 Å, 4 Eu at 3.02 Å

* * *

# Crystal structures of EuPdIn (±0.5 kcal/mol)

a) Pnma, 69.8 Å³ per formula unit, energy above the lowest 0.0 kcal/mol
   Eu: 5 Pd at 3.09–3.22 Å, 6 In at 3.35–3.53 Å, 6 Eu at 3.77–4.48 Å
   In: 4 Pd at 2.80 Å, 2 In at 3.27 Å, 6 Eu at 3.35–3.53 Å
   Pd: 4 In at 2.80 Å, 5 Eu at 3.09–3.22 Å

b) P-62m, 69.7 Å³ per formula unit, energy above the lowest 1.7 kcal/mol
   Eu: 5 Pd at 3.11–3.13 Å, 6 In at 3.33–3.45 Å, 6 Eu at 3.95–4.22 Å
   In: 4 Pd at 2.82–2.90 Å, 2 In at 3.23 Å, 6 Eu at 3.33–3.45 Å
   Pd: 3 In at 2.90 Å, 6 Eu at 3.11 Å
   Pd: 6 In at 2.82 Å, 3 Eu at 3.13 Å

* * *

# Crystal structures of EuS (±0.3 kcal/mol)

A) Pm-3m, 46.1 Å³ per formula unit, energy above the lowest 13.0 kcal/mol
   Eu: 8 S at 3.10 Å
   S: 8 Eu at 3.10 Å

B) Fm-3m, 52.0 Å³ per formula unit, energy above the lowest 0.0 kcal/mol
   Eu: 6 S at 2.96 Å
   S: 6 Eu at 2.96 Å

* * *

# Crystal structures of EuSe (±1.3 kJ/mol)

A) Pm-3m, 51.8 Å³ per formula unit, relative energy 50.2 kJ/mol; a = 3.729 Å
   Eu (0.000, 0.000, 0.000): 8 Se at 3.23 Å
   Se (0.500, 0.500, 0.500): 8 Eu at 3.23 Å

B) Fm-3m, 58.1 Å³ per formula unit, relative energy 0.0 kJ/mol; a = 6.148 Å
   Eu (0.000, 0.500, 0.000): 6 Se at 3.07 Å
   Se (0.000, 0.000, 0.000): 6 Eu at 3.07 Å

* * *

# Crystal structures of EuSeO4 (±7 meV/atom)

1) P2_1/c, 85.8 Å³ per formula unit, relative energy 0 meV/atom; a = 6.832 Å, b = 7.317 Å, c = 8.604 Å, β = 127.1 °
   Eu (0.177, 0.843, 0.779): 10 O at 2.55–3.28 Å
   Se (0.691, 0.835, 0.806): 4 O at 1.63–1.65 Å
   O (0.671, 0.890, 0.981): 1 Se at 1.64 Å, 3 Eu at 2.56–3.28 Å
   O (0.882, 0.662, 0.885): 1 Se at 1.65 Å, 3 Eu at 2.62–2.98 Å
   O (0.590, 0.285, 0.877): 1 Se at 1.63 Å, 2 Eu at 2.55–2.66 Å
   O (0.192, 0.496, 0.747): 1 Se at 1.63 Å, 2 Eu at 2.57–2.64 Å
2) P2_1/m, 92.6 Å³ per formula unit, relative energy 49 meV/atom; a = 4.573 Å, b = 8.492 Å, c = 5.113 Å, β = 111.2 °
   Eu (0.000, 0.000, 0.000): 8 O at 2.54–2.75 Å
   Se (0.567, 0.750, 0.389): 4 O at 1.64 Å
   O (0.214, 0.250, 0.277): 1 Se at 1.64 Å, 2 Eu at 2.54 Å
   O (0.191, 0.750, 0.334): 1 Se at 1.64 Å, 2 Eu at 2.67 Å
   O (0.620, 0.914, 0.243): 1 Se at 1.64 Å, 2 Eu at 2.58–2.75 Å

* * *

# Crystal structures of EuSnF7 (±1.4 kcal/mol)

1) P2_1/c, 134.1 Å³ per formula unit, energy above the lowest 0.0 kcal/mol
   Eu: 8 F at 2.22–2.39 Å
   Sn: 6 F at 1.95 Å
   F: 0 to 1 Sn at 1.95 Å, 1 to 2 Eu at 2.22–2.39 Å
2) P2_1, 137.9 Å³ per formula unit, energy above the lowest 1.6 kcal/mol
   Eu: 8 F at 2.21–2.40 Å
   Sn: 6 F at 1.94–1.96 Å
   F: 0 to 1 Sn at 1.94–1.96 Å, 1 to 2 Eu at 2.21–2.40 Å